# Relaxed crystal structure (calculated, from a machine-learned potential, ±0.05 eV/atom)

### Gd2Sc3Ge4
Space group Pnma (No. 62), 36 atoms in the conventional cell
Cell: a = 7.206 Å, b = 14.027 Å, c = 7.462 Å
Gd ×8 at 0.5000 0.9043 0.1757; neighbours 7 Ge at 2.93–3.20 Å, 7 Sc at 3.47–3.99 Å, 4 Gd at 3.75–4.33 Å
Sc ×4 at 0.6711 0.2500 0.5006; neighbours 6 Ge at 2.78–2.96 Å, 4 Sc at 3.24–3.26 Å, 4 Gd at 3.47 Å
Sc ×8 at 0.8355 0.3750 0.1679; neighbours 6 Ge at 2.74–2.89 Å, 5 Sc at 3.24–3.81 Å, 5 Gd at 3.51–3.99 Å
Ge ×8 at 0.6729 0.4591 0.4597; neighbours 4 Sc at 2.74–2.95 Å, 1 Ge at 2.81 Å, 4 Gd at 2.96–3.20 Å
Ge ×4 at 0.5343 0.2500 0.1263; neighbours 6 Sc at 2.74–2.96 Å, 1 Ge at 2.77 Å, 2 Gd at 3.13 Å
Ge ×4 at 0.8047 0.2500 0.8623; neighbours 1 Ge at 2.77 Å, 4 Sc at 2.83–2.89 Å, 4 Gd at 2.93–3.10 Å
Volume 188.6 Å³ per formula unit, formation energy -0.991 eV/atom

# Relaxed crystal structures (±5 kJ/mol per atom)

### Li3Nb2VO6
Space group C2/m (No. 12), 24 atoms in the conventional cell
Cell: a = 13.445 Å, b = 2.882 Å, c = 6.055 Å, β = 105.95 °
Li ×2; neighbours 6 O at 2.01–2.19 Å
Li ×4; neighbours 6 O at 2.05–2.39 Å
Nb ×4; neighbours 6 O at 2.12–2.18 Å, 4 Nb at 2.66–2.88 Å
V ×2; neighbours 6 O at 2.00–2.06 Å
O ×4; neighbours 1 V at 2.06 Å, 3 Li at 2.09–2.39 Å, 2 Nb at 2.12 Å
O ×4; neighbours 3 Li at 2.01–2.05 Å, 3 Nb at 2.14–2.18 Å
O ×4; neighbours 2 V at 2.00 Å, 1 Nb at 2.16 Å, 3 Li at 2.17–2.19 Å
Volume 112.8 Å³ per formula unit, formation energy -2875 kJ/mol

### GdNi8Si3
Space group C2/c (No. 15), 48 atoms in the conventional cell
Cell: a = 6.290 Å, b = 13.605 Å, c = 7.460 Å, β = 113.36 °
Gd ×4; neighbours 16 Ni at 2.93–3.45 Å, 6 Si at 3.12–3.30 Å
Si ×8; neighbours 9 Ni at 2.34–2.65 Å, 2 Gd at 3.12–3.17 Å
Si ×4; neighbours 10 Ni at 2.33–2.57 Å, 2 Gd at 3.30 Å
Ni ×8; neighbours 3 Si at 2.34–2.54 Å, 7 Ni at 2.39–2.82 Å, 2 Gd at 2.98–3.04 Å
Ni ×8; neighbours 3 Si at 2.33–2.36 Å, 7 Ni at 2.39–2.68 Å, 2 Gd at 3.01–3.09 Å
Ni ×8; neighbours 4 Si at 2.34–2.49 Å, 7 Ni at 2.37–3.06 Å, 2 Gd at 2.93–3.08 Å
Ni ×4; neighbours 8 Ni at 2.51–2.65 Å, 4 Si at 2.57–2.65 Å, 2 Gd at 3.15 Å
Ni ×4; neighbours 4 Si at 2.36–2.39 Å, 6 Ni at 2.37–2.51 Å, 2 Gd at 3.45 Å
Volume 146.5 Å³ per formula unit, formation energy -638 kJ/mol